Crystal structures (computed, from a machine-learned potential, ±0.04 eV per atom)

### KCrUNO9
Space group P2_1/c (No. 14), 52 atoms in the conventional cell
Cell: a = 9.865 Å, b = 7.148 Å, c = 14.128 Å, β = 124.79 °
K ×4 at 0.6866 0.5581 0.1802; neighbours 9 O at 2.69–3.19 Å
U ×4 at 0.1857 0.8071 0.9603; neighbours 7 O at 1.78–2.51 Å
Cr ×4 at 0.1300 0.9333 0.6826; neighbours 4 O at 1.59–1.67 Å
N ×4 at 0.3726 0.1490 0.0767; neighbours 3 O at 1.21–1.28 Å
O ×4 at 0.9938 0.9282 0.8827; neighbours 1 U at 1.78 Å, 1 K at 2.74 Å
O ×4 at 0.1861 0.8066 0.7991; neighbours 1 Cr at 1.67 Å, 1 U at 2.28 Å, 1 K at 2.84 Å
O ×4 at 0.0578 0.5235 0.8746; neighbours 1 Cr at 1.67 Å, 1 U at 2.33 Å, 1 K at 3.09 Å
O ×4 at 0.3777 0.6845 0.0317; neighbours 1 U at 1.79 Å, 2 K at 2.69–3.19 Å
O ×4 at 0.1300 0.7028 0.0876; neighbours 1 Cr at 1.66 Å, 1 U at 2.28 Å
O ×4 at 0.3246 0.0357 0.1214; neighbours 1 N at 1.27 Å, 1 U at 2.48 Å, 1 K at 2.87 Å
O ×4 at 0.3236 0.1104 0.9735; neighbours 1 N at 1.28 Å, 1 U at 2.51 Å, 1 K at 3.18 Å
O ×4 at 0.2582 0.0996 0.7198; neighbours 1 Cr at 1.59 Å, 1 K at 2.72 Å
O ×4 at 0.4585 0.2824 0.1282; neighbours 1 N at 1.21 Å, 1 K at 2.76 Å
Volume 204.6 Å³ per formula unit, formation energy -24.73 eV per formula unit

### K8Cr4UN2O24
Space group P-1 (No. 2), 39 atoms in the conventional cell
Cell: a = 6.949 Å, b = 9.633 Å, c = 9.634 Å, α = 105.47 °, β = 93.95 °, γ = 98.14 °
K ×2 at 0.9967 0.7569 0.2645; neighbours 10 O at 2.66–3.54 Å
K ×2 at 0.2615 0.5473 0.5119; neighbours 10 O at 2.70–3.29 Å
K ×2 at 0.3961 0.9546 0.7060; neighbours 11 O at 2.70–3.46 Å
K ×2 at 0.6173 0.6501 0.9076; neighbours 9 O at 2.73–3.10 Å
U ×1 at 0.0000 0.0000 0.0000; neighbours 6 O at 1.82–2.25 Å
Cr ×2 at 0.8791 0.3648 0.1242; neighbours 4 O at 1.62–1.73 Å
Cr ×2 at 0.1479 0.1621 0.3908; neighbours 4 O at 1.62–1.73 Å
N ×2 at 0.5023 0.7049 0.2951; neighbours 3 O at 1.25 Å
O ×2 at 0.2172 0.0713 0.4993; neighbours 1 Cr at 1.62 Å, 4 K at 2.83–3.44 Å
O ×2 at 0.6605 0.7499 0.6565; neighbours 1 Cr at 1.63 Å, 4 K at 2.85–3.15 Å
O ×2 at 0.2817 0.7163 0.7955; neighbours 1 Cr at 1.63 Å, 3 K at 2.70–2.76 Å
O ×2 at 0.0094 0.0394 0.2414; neighbours 1 Cr at 1.73 Å, 1 U at 2.25 Å, 2 K at 2.78–2.90 Å
O ×2 at 0.4669 0.4112 0.6785; neighbours 1 N at 1.25 Å, 4 K at 2.75–3.54 Å
O ×2 at 0.0437 0.4782 0.2464; neighbours 1 Cr at 1.63 Å, 4 K at 2.71–3.29 Å
O ×2 at 0.4070 0.2499 0.7960; neighbours 1 N at 1.25 Å, 3 K at 2.73–2.81 Å
O ×2 at 0.6175 0.2246 0.6394; neighbours 1 N at 1.25 Å, 4 K at 2.74–3.30 Å
O ×2 at 0.2648 0.0433 0.0122; neighbours 1 U at 1.82 Å, 3 K at 2.83–3.46 Å
O ×2 at 0.7676 0.4519 0.0291; neighbours 1 Cr at 1.62 Å, 3 K at 2.77–3.31 Å
O ×2 at 0.9926 0.2362 0.0131; neighbours 1 Cr at 1.73 Å, 1 U at 2.25 Å, 2 K at 2.70–2.75 Å
O ×2 at 0.9851 0.7205 0.5277; neighbours 1 Cr at 1.63 Å, 4 K at 2.66–3.41 Å
Volume 611.5 Å³ per formula unit, formation energy -74.49 eV per formula unit

### KNa7CrV7O20
Space group P1 (No. 1), 144 atoms in the conventional cell
Cell: a = 10.683 Å, b = 11.009 Å, c = 16.223 Å, α = 109.80 °, β = 108.75 °, γ = 90.27 °
K: neighbours 10 O at 2.50–3.53 Å
Na: neighbours 8 O at 2.23–2.98 Å
V: neighbours 4 to 6 O at 1.65–2.25 Å
Cr: neighbours 6 O at 1.86–2.15 Å
O: neighbours 0 to 2 V at 1.65–2.25 Å, 1 to 4 Na at 2.23–2.98 Å, 0 to 2 Cr at 1.86–2.15 Å, 0 to 3 K at 2.50–3.53 Å
Volume 421.5 Å³ per formula unit, formation energy -82.70 eV per formula unit

### KNa7Cr2V6O24
Space group P1 (No. 1), 40 atoms in the conventional cell
Cell: a = 6.772 Å, b = 8.312 Å, c = 8.491 Å, α = 89.61 °, β = 89.81 °, γ = 89.25 °
K ×1 at 0.7075 0.2421 0.2555; neighbours 11 O at 2.58–3.31 Å
Na ×1 at 0.7586 0.2300 0.7672; neighbours 8 O at 2.37–3.00 Å
Na ×1 at 0.2426 0.2563 0.7258; neighbours 8 O at 2.35–2.99 Å
Na ×1 at 0.2698 0.2612 0.2401; neighbours 7 O at 2.32–2.89 Å
Na ×1 at 0.7773 0.7625 0.7727; neighbours 8 O at 2.33–3.00 Å
Na ×1 at 0.2263 0.7451 0.7320; neighbours 8 O at 2.38–2.95 Å
Na ×1 at 0.7428 0.7548 0.2746; neighbours 8 O at 2.34–2.84 Å
Na ×1 at 0.2637 0.7353 0.2315; neighbours 9 O at 2.31–3.02 Å
V ×1 at 0.0101 0.9943 0.4935; neighbours 6 O at 1.64–2.34 Å
V ×1 at 0.4969 0.9527 0.5344; neighbours 4 O at 1.68–1.77 Å
V ×1 at 0.9975 0.5046 0.0017; neighbours 6 O at 1.64–2.43 Å
V ×1 at 0.5060 0.5487 0.9632; neighbours 4 O at 1.68–1.75 Å
V ×1 at 0.9948 0.4544 0.4774; neighbours 4 O at 1.67–1.77 Å
V ×1 at 0.5032 0.5013 0.5101; neighbours 6 O at 1.64–2.24 Å
Cr ×1 at 0.0088 0.0533 0.0301; neighbours 4 O at 1.67–1.74 Å
Cr ×1 at 0.4824 0.9940 0.9911; neighbours 6 O at 1.64–2.26 Å
O ×1 at 0.0286 0.2448 0.9600; neighbours 1 Cr at 1.70 Å, 1 V at 2.20 Å, 3 Na at 2.46–2.89 Å, 1 K at 3.31 Å
O ×1 at 0.4698 0.1782 0.9220; neighbours 1 Cr at 1.64 Å, 2 Na at 2.35–2.39 Å, 1 K at 3.31 Å
O ×1 at 0.9679 0.2602 0.5374; neighbours 2 V at 1.70–2.26 Å, 2 Na at 2.42–2.46 Å, 1 K at 2.98 Å
O ×1 at 0.5351 0.3133 0.5668; neighbours 1 V at 1.64 Å, 2 Na at 2.37–2.44 Å, 1 K at 2.95 Å
O ×1 at 0.9734 0.6835 0.0800; neighbours 1 V at 1.64 Å, 3 Na at 2.34–3.00 Å
O ×1 at 0.5278 0.7422 0.0221; neighbours 1 V at 1.70 Å, 1 Cr at 2.13 Å, 3 Na at 2.52–2.71 Å
O ×1 at 0.0403 0.8123 0.4245; neighbours 1 V at 1.64 Å, 3 Na at 2.31–2.95 Å
O ×1 at 0.4629 0.7627 0.4752; neighbours 2 V at 1.68–2.20 Å, 3 Na at 2.49–2.71 Å
O ×1 at 0.9976 0.9632 0.6849; neighbours 1 V at 1.65 Å, 4 Na at 2.37–2.99 Å
O ×1 at 0.5092 0.9366 0.7323; neighbours 1 V at 1.69 Å, 1 Cr at 2.26 Å, 3 Na at 2.33–3.00 Å
O ×1 at 0.0264 0.0646 0.2263; neighbours 1 Cr at 1.67 Å, 1 Na at 2.34 Å, 1 V at 2.34 Å, 1 K at 2.61 Å
O ×1 at 0.4712 0.0003 0.1841; neighbours 1 Cr at 1.64 Å, 3 Na at 2.59–2.83 Å, 1 K at 2.66 Å
O ×1 at 0.9982 0.5450 0.8123; neighbours 1 V at 1.64 Å, 3 Na at 2.35–2.99 Å
O ×1 at 0.5012 0.5644 0.7665; neighbours 2 V at 1.68–2.24 Å, 2 Na at 2.39–2.51 Å
O ×1 at 0.0123 0.4424 0.2816; neighbours 2 V at 1.67–2.43 Å, 2 Na at 2.32–3.02 Å, 1 K at 2.68 Å
O ×1 at 0.4861 0.4899 0.3164; neighbours 1 V at 1.65 Å, 3 Na at 2.51–2.84 Å, 1 K at 2.59 Å
O ×1 at 0.7824 0.9883 0.9755; neighbours 2 Cr at 1.70–2.04 Å, 2 Na at 2.56–2.67 Å, 1 K at 3.22 Å
O ×1 at 0.2109 0.9412 0.9645; neighbours 2 Cr at 1.74–1.91 Å, 2 Na at 2.57–2.85 Å
O ×1 at 0.7261 0.0101 0.4584; neighbours 2 V at 1.75–1.95 Å, 1 K at 2.58 Å, 1 Na at 2.64 Å
O ×1 at 0.2829 0.0645 0.4828; neighbours 2 V at 1.77–1.95 Å, 2 Na at 2.62 Å
O ×1 at 0.7216 0.4438 0.0179; neighbours 2 V at 1.75–1.95 Å, 1 K at 2.62 Å, 1 Na at 2.79 Å
O ×1 at 0.2808 0.4754 0.0324; neighbours 2 V at 1.75–1.95 Å, 2 Na at 2.50–2.75 Å
O ×1 at 0.7771 0.5647 0.5238; neighbours 2 V at 1.77–1.94 Å, 2 Na at 2.64–2.69 Å
O ×1 at 0.2218 0.5178 0.5513; neighbours 2 V at 1.75–1.94 Å, 2 Na at 2.44–2.63 Å
Volume 477.9 Å³ per formula unit, formation energy -88.81 eV per formula unit

### K3CrO8
Space group I-42m (No. 121), 24 atoms in the conventional cell
Cell: a = 6.665 Å, c = 7.493 Å
K ×4 at 0.0000 0.5000 0.7500; neighbours 12 O at 2.64–3.10 Å
K ×2 at 0.5000 0.5000 0.5000; neighbours 8 O at 2.69–2.77 Å
Cr ×2 at 0.0000 0.0000 0.5000; neighbours 8 O at 1.87–1.95 Å
O ×8 at 0.7934 0.2066 0.5133; neighbours 1 O at 1.44 Å, 1 Cr at 1.95 Å, 5 K at 2.77–3.10 Å
O ×8 at 0.6352 0.3648 0.1834; neighbours 1 O at 1.44 Å, 1 Cr at 1.87 Å, 3 K at 2.64–2.69 Å
Volume 166.4 Å³ per formula unit, formation energy -15.42 eV per formula unit
Same arrangement of atoms: Rb3NbO8, K3NbO8, K3VO8

### KCrO2
Space group R-3m (No. 166), 12 atoms in the conventional cell
Cell: a = 3.039 Å, c = 17.775 Å
K ×3 at 0.0000 0.0000 0.0000; neighbours 6 O at 2.62 Å
Cr ×3 at 0.3333 0.6667 0.1667; neighbours 6 O at 2.03 Å
O ×6 at 0.6667 0.3333 0.1094; neighbours 3 Cr at 2.03 Å, 3 K at 2.62 Å
Volume 47.4 Å³ per formula unit, formation energy -8.52 eV per formula unit
Same arrangement of atoms: TlHoO2, TlInS2, KLuS2, RbLuSe2